# Lowest-energy products of mixtures of solids, 0 K (calculated)

CuCl2 + AlCl3: no products of lower energy found
EuS + K: no products of lower energy found
Ag2O + Al2O3 -> 2 AgAlO2   -9 ± 3 kcal/mol
AuF3 + SrF2: no products of lower energy found
SnI4 + InI3: no products of lower energy found
RuF4 + Th -> Ru + ThF4   -316 ± 3 kcal/mol